## Mg14YNb polymorphs (computed, machine-learned potential, ±2 kcal/mol)

a) Amm2, 364.7 Å³ per formula unit, energy above the lowest 0.0 kcal/mol; a = 10.278 Å, b = 6.266 Å, c = 11.326 Å
   Y: 2 Nb at 3.14 Å, 10 Mg at 3.20–3.26 Å
   Mg: 8 to 12 Mg at 3.05–3.34 Å, 0 to 2 Nb at 3.04–3.35 Å, 0 to 2 Y at 3.20–3.26 Å
   Nb: 10 Mg at 3.04–3.35 Å, 2 Y at 3.14 Å

b) P-6m2, 363.7 Å³ per formula unit, energy above the lowest 2.8 kcal/mol; a = 6.438 Å, c = 10.133 Å
   Y: 12 Mg at 3.21 Å
   Mg: 10 to 12 Mg at 3.07–3.33 Å, 0 to 2 Y at 3.21 Å, 0 to 2 Nb at 3.02–3.22 Å
   Nb: 12 Mg at 3.02–3.22 Å

---

## Na6Y3NbSi2P4O24 polymorphs (±30 kJ/mol)

A) P1, 542.4 Å³ per formula unit, energy above the lowest 0.0 kJ/mol
   Na: 5 to 9 O at 2.24–3.04 Å
   Y: 6 to 7 O at 2.14–2.63 Å
   Nb: 6 O at 1.84–2.11 Å
   Si: 4 O at 1.58–1.71 Å
   P: 4 O at 1.50–1.57 Å
   O: 0 to 1 Si at 1.58–1.71 Å, 0 to 2 Y at 2.14–2.63 Å, 0 to 3 Na at 2.24–3.04 Å, 0 to 1 P at 1.50–1.57 Å, 0 to 1 Nb at 1.84–2.11 Å

B) P1, 535.6 Å³ per formula unit, energy above the lowest 18.3 kJ/mol
   Na: 6 to 8 O at 2.29–2.99 Å
   Y: 6 to 7 O at 2.14–3.05 Å
   Nb: 6 O at 1.87–2.09 Å
   Si: 4 O at 1.59–1.73 Å
   P: 4 O at 1.51–1.58 Å
   O: 0 to 1 P at 1.51–1.58 Å, 0 to 2 Y at 2.14–3.05 Å, 0 to 3 Na at 2.29–2.99 Å, 0 to 1 Si at 1.59–1.73 Å, 0 to 1 Nb at 1.87–2.09 Å

---

## Sr2YNbO6 polymorphs (±1.5 kcal/mol)

a) Fm-3m, 143.2 Å³ per formula unit, relative energy 16.2 kcal/mol
   Sr: 12 O at 2.94 Å
   Y: 6 O at 2.18 Å
   Nb: 6 O at 1.97 Å
   O: 1 Nb at 1.97 Å, 1 Y at 2.18 Å, 4 Sr at 2.94 Å

b) P2_1/c, 138.9 Å³ per formula unit, relative energy 0.0 kcal/mol
   Sr: 10 O at 2.50–3.34 Å
   Y: 6 O at 2.23 Å
   Nb: 6 O at 1.99 Å
   O: 1 Nb at 1.99 Å, 1 Y at 2.23 Å, 3 Sr at 2.52–2.90 Å
   O: 1 Nb at 2.00 Å, 1 Y at 2.24 Å, 3 Sr at 2.52–2.90 Å
   O: 1 Nb at 1.99 Å, 1 Y at 2.23 Å, 4 Sr at 2.50–3.34 Å

---

## Ca2YNbO6 polymorphs

a) Fm-3m, 139.9 Å³ per formula unit, energy above the lowest 51.4 kcal/mol
   Ca: 12 O at 2.92 Å
   Y: 6 O at 2.16 Å
   Nb: 6 O at 1.96 Å
   O: 1 Nb at 1.96 Å, 1 Y at 2.16 Å, 4 Ca at 2.92 Å

b) P2_1/c, 129.4 Å³ per formula unit, energy above the lowest 0.0 kcal/mol
   Ca: 8 O at 2.32–2.93 Å
   Y: 6 O at 2.22–2.24 Å
   Nb: 6 O at 1.98–2.00 Å
   O: 1 Nb at 1.99 Å, 1 Y at 2.24 Å, 2 Ca at 2.32–2.41 Å
   O: 1 Nb at 1.98 Å, 1 Y at 2.22 Å, 3 Ca at 2.34–2.82 Å
   O: 1 Nb at 2.00 Å, 1 Y at 2.24 Å, 3 Ca at 2.36–2.93 Å

---

## Ba2YNbO6 polymorphs

1) Pn-3, 148.9 Å³ per formula unit, relative energy 0.0 kcal/mol; a = 8.414 Å; origin choice 2
   Ba (0.250, 0.250, 0.250): 12 O at 2.98 Å
   Ba (0.750, 0.750, 0.250): 12 O at 2.92–3.03 Å
   Y (0.000, 0.000, 0.000): 6 O at 2.22 Å
   Nb (0.500, 0.500, 0.500): 6 O at 1.99 Å
   O (0.995, 0.005, 0.264): 1 Nb at 1.99 Å, 1 Y at 2.22 Å, 4 Ba at 2.92–3.03 Å
2) Fm-3m, 148.9 Å³ per formula unit, relative energy 0.0 kcal/mol; a = 8.414 Å
   Ba (0.750, 0.750, 0.750): 12 O at 2.98 Å
   Y (0.500, 0.000, 0.000): 6 O at 2.22 Å
   Nb (0.000, 0.000, 0.000): 6 O at 1.99 Å
   O (0.000, 0.000, 0.236): 1 Nb at 1.99 Å, 1 Y at 2.22 Å, 4 Ba at 2.98 Å

---

## Ba2MgYNbO6 polymorphs (±7 meV/atom)

1) R3m, 173.5 Å³ per formula unit, relative energy 27 meV/atom
   Ba: 9 O at 2.51–3.02 Å
   Y: 6 O at 2.30–2.52 Å
   Mg: 3 O at 1.95 Å
   Nb: 6 O at 1.94–2.23 Å
   O: 1 Nb at 1.94–2.23 Å, 1 Y at 2.30–2.52 Å, 3 Ba at 2.51–3.02 Å, 0 to 1 Mg at 1.95 Å
2) Immm, 167.1 Å³ per formula unit, relative energy 48 meV/atom
   Ba: 12 O at 2.87–3.47 Å
   Y: 6 O at 2.17–2.40 Å
   Mg: 4 O at 1.99 Å
   Nb: 6 O at 2.11–2.19 Å
   O: 1 Nb at 2.11–2.19 Å, 1 Y at 2.17–2.40 Å, 4 Ba at 2.87–3.47 Å, 0 to 1 Mg at 1.99 Å
3) P1, 167.8 Å³ per formula unit, relative energy 0 meV/atom
   Ba: 9 to 10 O at 2.46–3.60 Å
   Y: 5 O at 2.12–2.43 Å
   Mg: 5 O at 1.95–2.26 Å
   Nb: 6 O at 2.02–2.56 Å
   O: 0 to 1 Mg at 1.95–2.26 Å, 1 Nb at 2.02–2.56 Å, 3 to 4 Ba at 2.46–3.60 Å, 0 to 1 Y at 2.12–2.43 Å

---

## YNb2NO5 polymorphs

a) Pc, 109.1 Å³ per formula unit, relative energy 18 meV/atom
   Y: 6 O at 2.28–2.55 Å, 2 N at 2.34–2.54 Å
   Nb: 5 to 6 O at 1.81–2.41 Å, 0 to 1 N at 1.76–2.07 Å
   N: 1 to 2 Nb at 1.76–2.07 Å, 2 Y at 2.34–2.54 Å
   O: 1 to 3 Nb at 1.81–2.41 Å, 0 to 2 Y at 2.28–2.55 Å

b) P1, 108.5 Å³ per formula unit, relative energy 0 meV/atom
   Y: 6 to 8 O at 2.26–2.62 Å, 0 to 2 N at 2.31–2.53 Å
   Nb: 4 to 6 O at 1.81–2.44 Å, 0 to 2 N at 1.76–2.22 Å
   N: 1 to 3 Nb at 1.76–2.22 Å, 0 to 2 Y at 2.31–2.53 Å
   O: 1 to 3 Nb at 1.81–2.44 Å, 0 to 2 Y at 2.26–2.62 Å

c) P1, 108.5 Å³ per formula unit, relative energy 5 meV/atom
   Y: 7 O at 2.26–2.57 Å, 1 N at 2.32–2.56 Å
   Nb: 4 to 6 O at 1.82–2.32 Å, 0 to 2 N at 1.77–2.43 Å
   N: 1 to 3 Nb at 1.77–2.43 Å, 0 to 2 Y at 2.32–2.56 Å
   O: 1 to 3 Nb at 1.82–2.32 Å, 0 to 2 Y at 2.26–2.57 Å

d) P-1, 109.1 Å³ per formula unit, relative energy 15 meV/atom
   Y: 6 O at 2.28–2.57 Å, 2 N at 2.32–2.57 Å
   Nb: 0 to 1 N at 1.76–2.05 Å, 5 to 6 O at 1.82–2.46 Å
   N: 1 to 2 Nb at 1.76–2.05 Å, 2 Y at 2.32–2.57 Å
   O: 1 to 3 Nb at 1.82–2.46 Å, 0 to 2 Y at 2.28–2.57 Å

---

## Na3YNbSi2PO12 polymorphs

a) Cc, 262.1 Å³ per formula unit, relative energy 0 meV/atom
   Na: 6 to 8 O at 2.27–3.05 Å
   Y: 6 O at 2.08–2.34 Å
   Nb: 6 O at 1.89–2.18 Å
   Si: 4 O at 1.57–1.74 Å
   P: 4 O at 1.48–1.59 Å
   O: 0 to 1 Si at 1.57–1.74 Å, 0 to 1 Nb at 1.89–2.18 Å, 0 to 3 Na at 2.27–3.05 Å, 0 to 1 Y at 2.08–2.34 Å, 0 to 1 P at 1.48–1.59 Å
b) Cc, 264.6 Å³ per formula unit, relative energy 9 meV/atom
   Na: 6 to 8 O at 2.35–3.02 Å
   Y: 6 O at 2.05–2.26 Å
   Nb: 6 O at 1.93–2.19 Å
   Si: 4 O at 1.56–1.72 Å
   P: 4 O at 1.50–1.59 Å
   O: 0 to 1 P at 1.50–1.59 Å, 0 to 1 Y at 2.05–2.26 Å, 1 to 3 Na at 2.35–3.02 Å, 0 to 1 Si at 1.56–1.72 Å, 0 to 1 Nb at 1.93–2.19 Å